# Crystal structures (calculated, ±0.03 eV per atom)

### Pb3Zr2TiO9
Space group Cm (No. 8), 30 atoms in the conventional cell
Cell: a = 5.896 Å, b = 5.801 Å, c = 12.156 Å, β = 90.60 °
Zr ×2; neighbours 6 O at 2.02–2.18 Å
Zr ×2; neighbours 6 O at 2.01–2.16 Å
Ti ×2; neighbours 6 O at 1.84–2.33 Å
Pb ×2; neighbours 9 O at 2.38–3.04 Å
Pb ×2; neighbours 9 O at 2.38–2.97 Å
Pb ×2; neighbours 9 O at 2.39–3.03 Å
O ×4; neighbours 2 Zr at 2.01–2.15 Å, 3 Pb at 2.42–3.04 Å
O ×4; neighbours 2 Ti at 1.84–2.33 Å, 3 Pb at 2.40–2.95 Å
O ×4; neighbours 2 Zr at 2.02–2.15 Å, 3 Pb at 2.45–3.03 Å
O ×2; neighbours 2 Zr at 2.04–2.16 Å, 3 Pb at 2.38–2.97 Å
O ×2; neighbours 1 Ti at 1.99 Å, 1 Zr at 2.05 Å, 3 Pb at 2.38–2.97 Å
O ×2; neighbours 1 Ti at 1.87 Å, 1 Zr at 2.18 Å, 3 Pb at 2.39–2.97 Å
Volume 207.9 Å³ per formula unit, formation energy -39.05 eV per formula unit

### Pb5Zr3Ti2O15
Space group R3m (No. 160), 75 atoms in the conventional cell
Cell: a = 5.738 Å, c = 35.693 Å
Zr ×3; neighbours 6 O at 2.00–2.20 Å
Zr ×3; neighbours 6 O at 2.01–2.15 Å
Zr ×3; neighbours 6 O at 2.03–2.15 Å
Ti ×3; neighbours 6 O at 1.90–2.08 Å
Ti ×3; neighbours 6 O at 1.86–2.15 Å
Pb ×3; neighbours 9 O at 2.38–2.94 Å
Pb ×3; neighbours 9 O at 2.41–2.91 Å
Pb ×3; neighbours 9 O at 2.50–2.90 Å
Pb ×3; neighbours 9 O at 2.45–2.92 Å
Pb ×3; neighbours 9 O at 2.41–2.94 Å
O ×9; neighbours 1 Zr at 2.03 Å, 1 Ti at 2.08 Å, 3 Pb at 2.38–2.91 Å
O ×9; neighbours 2 Ti at 1.90–2.15 Å, 3 Pb at 2.41–2.90 Å
O ×9; neighbours 1 Ti at 1.86 Å, 1 Zr at 2.20 Å, 3 Pb at 2.50–2.92 Å
O ×9; neighbours 2 Zr at 2.00–2.15 Å, 3 Pb at 2.45–2.94 Å
O ×9; neighbours 2 Zr at 2.01–2.15 Å, 3 Pb at 2.41–2.94 Å
Volume 339.3 Å³ per formula unit, formation energy -64.56 eV per formula unit

### Pb3ZrTi2O9
Space group Cm (No. 8), 30 atoms in the conventional cell
Cell: a = 10.062 Å, b = 5.608 Å, c = 6.971 Å, β = 92.55 °
Zr ×2; neighbours 6 O at 1.95–2.34 Å
Ti ×2; neighbours 6 O at 1.77–2.46 Å
Ti ×2; neighbours 6 O at 1.78–2.20 Å
Pb ×2; neighbours 8 O at 2.43–3.07 Å
Pb ×2; neighbours 8 O at 2.44–2.97 Å
Pb ×2; neighbours 8 O at 2.48–2.92 Å
O ×2; neighbours 1 Ti at 1.77 Å, 1 Zr at 2.34 Å, 4 Pb at 2.85–2.97 Å
O ×2; neighbours 2 Ti at 1.78–2.46 Å, 4 Pb at 2.69–2.86 Å
O ×2; neighbours 1 Zr at 1.95 Å, 1 Ti at 2.20 Å, 4 Pb at 2.59–3.07 Å
O ×4; neighbours 2 Ti at 1.96–2.04 Å, 2 Pb at 2.44–2.48 Å
O ×4; neighbours 1 Ti at 1.93 Å, 1 Zr at 2.09 Å, 2 Pb at 2.50–2.62 Å
O ×4; neighbours 1 Ti at 1.97 Å, 1 Zr at 2.07 Å, 2 Pb at 2.43–2.59 Å
Volume 196.5 Å³ per formula unit, formation energy -38.01 eV per formula unit

### Pb5Zr4TiO15
Space group P1 (No. 1), 50 atoms in the conventional cell
Cell: a = 5.784 Å, b = 5.796 Å, c = 23.862 Å, α = 83.78 °, β = 83.75 °, γ = 60.67 °
Zr ×1; neighbours 6 O at 2.01–2.25 Å
Zr ×1; neighbours 6 O at 2.02–2.18 Å
Zr ×1; neighbours 6 O at 2.02–2.18 Å
Zr ×1; neighbours 6 O at 2.01–2.26 Å
Zr ×1; neighbours 6 O at 1.98–2.26 Å
Zr ×1; neighbours 6 O at 2.02–2.18 Å
Zr ×1; neighbours 6 O at 2.03–2.18 Å
Zr ×1; neighbours 6 O at 2.02–2.19 Å
Ti ×1; neighbours 6 O at 1.82–2.16 Å
Ti ×1; neighbours 6 O at 1.83–2.16 Å
Pb ×1; neighbours 7 O at 2.36–3.04 Å
Pb ×1; neighbours 8 O at 2.40–3.05 Å
Pb ×1; neighbours 8 O at 2.42–2.97 Å
Pb ×1; neighbours 8 O at 2.41–3.01 Å
Pb ×1; neighbours 8 O at 2.40–3.08 Å
Pb ×1; neighbours 8 O at 2.41–3.04 Å
Pb ×1; neighbours 8 O at 2.42–2.98 Å
Pb ×1; neighbours 7 O at 2.40–2.97 Å
Pb ×1; neighbours 8 O at 2.40–2.99 Å
Pb ×1; neighbours 8 O at 2.39–3.08 Å
O ×1; neighbours 1 Zr at 2.02 Å, 1 Ti at 2.13 Å, 2 Pb at 2.52 Å
O ×1; neighbours 2 Zr at 2.02–2.16 Å, 3 Pb at 2.51–2.97 Å
O ×1; neighbours 2 Zr at 2.04–2.18 Å, 3 Pb at 2.43–2.94 Å
O ×1; neighbours 2 Zr at 2.01–2.19 Å, 3 Pb at 2.45–2.97 Å
O ×1; neighbours 1 Zr at 1.98 Å, 1 Ti at 2.16 Å, 3 Pb at 2.43–2.99 Å
O ×1; neighbours 2 Zr at 2.01–2.18 Å, 3 Pb at 2.45–2.96 Å
O ×1; neighbours 2 Zr at 2.04–2.17 Å, 3 Pb at 2.43–2.97 Å
O ×1; neighbours 2 Zr at 2.02–2.15 Å, 3 Pb at 2.52–3.00 Å
O ×1; neighbours 1 Zr at 2.04 Å, 1 Ti at 2.09 Å, 2 Pb at 2.48–2.61 Å
O ×1; neighbours 1 Zr at 2.01 Å, 1 Ti at 2.16 Å, 2 Pb at 2.44–2.55 Å
O ×1; neighbours 2 Zr at 2.08–2.10 Å, 2 Pb at 2.40–2.63 Å
O ×1; neighbours 2 Zr at 2.08 Å, 2 Pb at 2.43–2.71 Å
O ×1; neighbours 2 Zr at 2.08 Å, 2 Pb at 2.41–2.75 Å
O ×1; neighbours 1 Ti at 2.03 Å, 1 Zr at 2.06 Å, 3 Pb at 2.40–2.99 Å
O ×1; neighbours 1 Ti at 1.99 Å, 1 Zr at 2.07 Å, 3 Pb at 2.36–3.08 Å
O ×1; neighbours 1 Ti at 1.83 Å, 1 Zr at 2.25 Å, 3 Pb at 2.73–3.04 Å
O ×1; neighbours 2 Zr at 2.02–2.17 Å, 3 Pb at 2.43–3.05 Å
O ×1; neighbours 2 Zr at 2.03–2.18 Å, 3 Pb at 2.42–2.97 Å
O ×1; neighbours 2 Zr at 2.05–2.16 Å, 3 Pb at 2.40–3.01 Å
O ×1; neighbours 1 Ti at 1.91 Å, 1 Zr at 2.21 Å, 3 Pb at 2.49–3.01 Å
O ×1; neighbours 1 Ti at 2.00 Å, 1 Zr at 2.08 Å, 2 Pb at 2.39–2.86 Å
O ×1; neighbours 2 Zr at 2.08 Å, 2 Pb at 2.41–2.74 Å
O ×1; neighbours 2 Zr at 2.08 Å, 2 Pb at 2.43–2.70 Å
O ×1; neighbours 2 Zr at 2.07–2.11 Å, 2 Pb at 2.40–2.61 Å
O ×1; neighbours 1 Ti at 1.95 Å, 1 Zr at 2.13 Å, 2 Pb at 2.40–2.72 Å
O ×1; neighbours 2 Zr at 2.05–2.16 Å, 3 Pb at 2.40–3.04 Å
O ×1; neighbours 2 Zr at 2.03–2.18 Å, 3 Pb at 2.42–2.98 Å
O ×1; neighbours 2 Zr at 2.02–2.17 Å, 2 Pb at 2.44–2.92 Å
O ×1; neighbours 1 Ti at 1.82 Å, 1 Zr at 2.26 Å, 3 Pb at 2.70–3.08 Å
O ×1; neighbours 1 Ti at 1.86 Å, 1 Zr at 2.26 Å, 3 Pb at 2.61–3.08 Å
Volume 345.9 Å³ per formula unit, formation energy -65.89 eV per formula unit